## Crystal structures (calculated, ±0.05 eV per atom)

Li2BiB5O10
Space group P2_1 (No. 4), 72 atoms in the conventional cell
Cell: a = 6.837 Å, b = 15.774 Å, c = 6.989 Å, β = 95.33 °
Li ×2 at 0.7451 0.8491 0.5483
Li ×2 at 0.2445 0.6513 0.5462
Li ×2 at 0.3235 0.0728 0.8876
Li ×2 at 0.8243 0.4272 0.8866
Bi ×2 at 0.2257 0.8600 0.6273
Bi ×2 at 0.7264 0.6407 0.6294
B ×2 at 0.6265 0.9743 0.6854
B ×2 at 0.1267 0.5258 0.6837
B ×2 at 0.2269 0.2335 0.7791
B ×2 at 0.7275 0.2662 0.7794
B ×2 at 0.4645 0.4934 0.7895
B ×2 at 0.9641 0.0064 0.7932
B ×2 at 0.2044 0.3887 0.8409
B ×2 at 0.7036 0.1112 0.8428
B ×2 at 0.3395 0.7168 0.9075
B ×2 at 0.8407 0.7837 0.9098
O ×2 at 0.2440 0.1637 0.6738
O ×2 at 0.7448 0.3359 0.6734
O ×2 at 0.5123 0.9074 0.6220
O ×2 at 0.0122 0.5929 0.6216
O ×2 at 0.7141 0.1850 0.7091
O ×2 at 0.3261 0.5392 0.6660
O ×2 at 0.2143 0.3147 0.7080
O ×2 at 0.8262 0.9610 0.6686
O ×2 at 0.6528 0.5187 0.8105
O ×2 at 0.1521 0.9809 0.8155
O ×2 at 0.3601 0.7360 0.7194
O ×2 at 0.5625 0.0486 0.7527
O ×2 at 0.8625 0.7648 0.7220
O ×2 at 0.0631 0.4513 0.7505
O ×2 at 0.3975 0.4248 0.8824
O ×2 at 0.8964 0.0749 0.8856
O ×2 at 0.2246 0.2195 0.9774
O ×2 at 0.7258 0.2803 0.9776
O ×2 at 0.3783 0.6390 0.9833
O ×2 at 0.8788 0.8613 0.9863
Volume 187.6 Å³ per formula unit, formation energy -44.33 eV per formula unit

---

CH10N2O5
Space group P2/c (No. 13), 72 atoms in the conventional cell
Cell: a = 7.481 Å, b = 9.934 Å, c = 9.881 Å, β = 131.19 °
H ×4 at 0.2068 0.0173 0.8050
H ×4 at 0.7112 0.5058 0.3997
H ×4 at 0.0158 0.7083 0.4314
H ×4 at 0.9783 0.7149 0.5802
H ×4 at 0.8107 0.8135 0.3970
H ×4 at 0.1050 0.8453 0.5628
H ×4 at 0.3284 0.3287 0.4162
H ×4 at 0.4640 0.1992 0.4080
H ×4 at 0.6262 0.3340 0.5419
H ×4 at 0.5048 0.2263 0.5940
C ×2 at 0.0000 0.4962 0.7500
C ×2 at 0.5000 0.9977 0.2500
N ×4 at 0.9770 0.7717 0.4920
N ×4 at 0.4821 0.2730 0.4903
O ×4 at 0.1210 0.0626 0.8370
O ×4 at 0.6186 0.5469 0.2790
O ×2 at 0.0000 0.6264 0.7500
O ×4 at 0.8667 0.4321 0.6005
O ×2 at 0.5000 0.8675 0.2500
O ×4 at 0.6402 0.0618 0.2405
Volume 138.2 Å³ per formula unit, formation energy -13.77 eV per formula unit

---

Li2CoP2O7
Space group Cc (No. 9), 48 atoms in the conventional cell
Cell: a = 8.779 Å, b = 4.770 Å, c = 12.286 Å, β = 98.62 °
Li ×4 at 0.1176 0.2167 0.1107
Li ×4 at 0.3312 0.7436 0.2839
Co ×4 at 0.2560 0.7735 0.9961
P ×4 at 0.0549 0.3162 0.8784
P ×4 at 0.4542 0.7561 0.6435
O ×4 at 0.0089 0.1351 0.7672
O ×4 at 0.0955 0.6120 0.1082
O ×4 at 0.4098 0.0359 0.3994
O ×4 at 0.3248 0.9636 0.6507
O ×4 at 0.1827 0.5159 0.8575
O ×4 at 0.4048 0.4857 0.5870
O ×4 at 0.1124 0.0964 0.9618
Volume 127.2 Å³ per formula unit, formation energy -28.55 eV per formula unit

---

Li2HN
Space group Imm2 (No. 44), 8 atoms in the conventional cell
Cell: a = 3.530 Å, b = 5.425 Å, c = 3.278 Å
Li ×4 at 0.5000 0.7887 0.9916
H ×2 at 0.0000 0.0000 0.7399
N ×2 at 0.5000 0.5000 0.5525
Volume 31.4 Å³ per formula unit, formation energy -2.00 eV per formula unit

---

YbIr
Space group Pm-3m (No. 221), 2 atoms in the conventional cell
Cell: a = 3.338 Å
Yb ×1 at 0.5000 0.5000 0.5000
Ir ×1 at 0.0000 0.0000 0.0000
Volume 37.2 Å³ per formula unit, formation energy -1.03 eV per formula unit
Same arrangement of atoms: ZrPt, ErRh, ZrPd, MoCo

---

Na2PtO6
Space group P-1 (No. 2), 9 atoms in the conventional cell
Cell: a = 3.756 Å, b = 5.697 Å, c = 5.753 Å, α = 63.74 °, β = 85.24 °, γ = 77.22 °
Na ×2 at 0.7490 0.3053 0.3349
Pt ×1 at 0.5000 0.0000 0.0000
O ×2 at 0.2427 0.6899 0.1141
O ×2 at 0.0897 0.2726 0.7562
O ×2 at 0.3112 0.0792 0.2698
Volume 107.6 Å³ per formula unit, formation energy -6.08 eV per formula unit

---

PtSbS
Space group P2_13 (No. 198), 12 atoms in the conventional cell
Cell: a = 6.173 Å
Sb ×4 at 0.8768 0.3768 0.1232
Pt ×4 at 0.5098 0.0098 0.4902
S ×4 at 0.1126 0.6126 0.8874
Volume 58.8 Å³ per formula unit, formation energy -1.25 eV per formula unit
Same arrangement of atoms: PtBiTe, RuTeSe, RhSbSe, IrBiTe

---

FeSe2
Space group Pnnm (No. 58), 6 atoms in the conventional cell
Cell: a = 4.760 Å, b = 5.741 Å, c = 3.571 Å
Fe ×2 at 0.5000 0.5000 0.0000
Se ×4 at 0.7129 0.8701 0.0000
Volume 48.8 Å³ per formula unit, formation energy -1.28 eV per formula unit